# Crystal structures of RuAu3 (calculated, from a machine-learned potential, ±0.6 kcal/mol)

a) I4/mmm, 64.5 Å³ per formula unit, energy above the lowest 0.0 kcal/mol
   Ru: 12 Au at 2.81–2.89 Å
   Au: 8 Au at 2.81–2.89 Å, 4 Ru at 2.81 Å
   Au: 8 Au at 2.81 Å, 4 Ru at 2.89 Å
b) P6_3/mmc, 64.9 Å³ per formula unit, energy above the lowest 2.6 kcal/mol
   Ru: 12 Au at 2.82–2.85 Å
   Au: 4 Ru at 2.82–2.85 Å, 8 Au at 2.82–2.89 Å